# Relaxed crystal structure (computed, ±0.03 eV/atom)

### Li6Cr3VP6O24
Space group P1 (No. 1), 40 atoms in the conventional cell
Cell: a = 8.191 Å, b = 8.210 Å, c = 8.835 Å, α = 62.41 °, β = 62.66 °, γ = 60.38 °
Li ×1 at 0.0724 0.7427 0.8664; neighbours 4 O at 1.93–2.06 Å
Li ×1 at 0.3166 0.0818 0.8627; neighbours 4 O at 1.90–2.05 Å
Li ×1 at 0.7397 0.4461 0.6420; neighbours 4 O at 1.96–2.33 Å
Li ×1 at 0.6612 0.9410 0.1376; neighbours 4 O at 1.90–2.07 Å
Li ×1 at 0.9066 0.2797 0.1317; neighbours 4 O at 1.91–2.05 Å
Li ×1 at 0.2398 0.5742 0.3634; neighbours 4 O at 1.95–2.32 Å
V ×1 at 0.8425 0.8673 0.4313; neighbours 6 O at 1.90–2.04 Å
Cr ×1 at 0.1363 0.1573 0.5676; neighbours 6 O at 1.92–2.01 Å
Cr ×1 at 0.3380 0.3557 0.9577; neighbours 6 O at 1.94–2.01 Å
Cr ×1 at 0.6387 0.6664 0.0428; neighbours 6 O at 1.96–2.01 Å
P ×1 at 0.4531 0.7574 0.7486; neighbours 4 O at 1.52–1.54 Å
P ×1 at 0.7373 0.0489 0.7520; neighbours 4 O at 1.51–1.56 Å
P ×1 at 0.0303 0.4677 0.7551; neighbours 4 O at 1.51–1.54 Å
P ×1 at 0.9476 0.5516 0.2464; neighbours 4 O at 1.52–1.54 Å
P ×1 at 0.2414 0.9734 0.2484; neighbours 4 O at 1.50–1.57 Å
P ×1 at 0.5228 0.2679 0.2496; neighbours 4 O at 1.52–1.54 Å
O ×1 at 0.5029 0.2138 0.1150; neighbours 1 P at 1.54 Å, 1 Li at 1.92 Å, 1 Cr at 1.94 Å
O ×1 at 0.1442 0.5379 0.0960; neighbours 1 P at 1.54 Å, 1 Cr at 1.95 Å, 1 Li at 2.06 Å
O ×1 at 0.2456 0.8910 0.7311; neighbours 1 P at 1.53 Å, 1 Li at 1.93 Å, 1 Cr at 2.00 Å
O ×1 at 0.1958 0.1652 0.0888; neighbours 1 P at 1.57 Å, 2 Li at 1.99–2.05 Å, 1 Cr at 2.01 Å
O ×1 at 0.4799 0.5401 0.8094; neighbours 1 P at 1.53 Å, 1 Li at 1.96 Å, 1 Cr at 1.97 Å
O ×1 at 0.6111 0.7877 0.5700; neighbours 1 P at 1.52 Å, 1 V at 1.97 Å, 1 Li at 2.33 Å
O ×1 at 0.8658 0.1549 0.7183; neighbours 1 P at 1.53 Å, 1 Li at 1.99 Å, 1 Cr at 2.00 Å
O ×1 at 0.5204 0.1786 0.8068; neighbours 1 P at 1.53 Å, 1 Li at 1.96 Å, 1 Cr at 1.99 Å
O ×1 at 0.1656 0.5050 0.8012; neighbours 1 P at 1.53 Å, 1 Li at 1.97 Å, 1 Cr at 1.98 Å
O ×1 at 0.9757 0.4083 0.4272; neighbours 1 P at 1.52 Å, 1 Cr at 1.99 Å, 1 Li at 2.00 Å
O ×1 at 0.8565 0.7619 0.2565; neighbours 1 P at 1.53 Å, 1 Li at 1.90 Å, 1 V at 2.03 Å
O ×1 at 0.1901 0.0227 0.4119; neighbours 1 P at 1.50 Å, 1 Cr at 1.92 Å
O ×1 at 0.7839 0.0005 0.5884; neighbours 1 P at 1.51 Å, 1 V at 1.90 Å
O ×1 at 0.1205 0.2576 0.7448; neighbours 1 P at 1.53 Å, 1 Li at 1.90 Å, 1 Cr at 2.01 Å
O ×1 at 0.0049 0.6109 0.5747; neighbours 1 P at 1.51 Å, 1 Li at 1.98 Å, 1 V at 2.03 Å
O ×1 at 0.8115 0.5141 0.2016; neighbours 1 P at 1.53 Å, 1 Li at 1.97 Å, 1 Cr at 2.00 Å
O ×1 at 0.4588 0.8439 0.1934; neighbours 1 P at 1.53 Å, 1 Li at 1.95 Å, 1 Cr at 1.98 Å
O ×1 at 0.1148 0.8658 0.2799; neighbours 1 P at 1.53 Å, 1 Li at 1.99 Å, 1 V at 2.00 Å
O ×1 at 0.3659 0.2353 0.4293; neighbours 1 P at 1.52 Å, 1 Cr at 1.95 Å, 1 Li at 2.32 Å
O ×1 at 0.4923 0.4864 0.1895; neighbours 1 P at 1.54 Å, 1 Li at 1.95 Å, 1 Cr at 1.96 Å
O ×1 at 0.7830 0.8563 0.9105; neighbours 1 P at 1.56 Å, 2 Li at 1.99–2.07 Å, 1 Cr at 2.01 Å
O ×1 at 0.7309 0.1385 0.2640; neighbours 1 P at 1.53 Å, 1 Li at 1.91 Å, 1 V at 2.04 Å
O ×1 at 0.8324 0.4834 0.9045; neighbours 1 P at 1.54 Å, 1 Cr at 1.96 Å, 1 Li at 2.05 Å
O ×1 at 0.4739 0.8100 0.8837; neighbours 1 P at 1.54 Å, 1 Li at 1.92 Å, 1 Cr at 1.96 Å
Volume 436.8 Å³ per formula unit, formation energy -2.594 eV/atom

* * *

# Relaxed crystal structure (±3 kJ/mol per atom)

Li2CrV2P3O12
Space group C2 (No. 5), 80 atoms in the conventional cell
Cell: a = 14.568 Å, b = 8.759 Å, c = 8.391 Å, β = 122.39 °
Li ×2 at 0.0000 0.8663 0.0000; neighbours 4 O at 2.05–2.10 Å
Li ×2 at 0.0000 0.1546 0.5000; neighbours 4 O at 1.95–2.14 Å
Li ×4 at 0.1835 0.5595 0.9275; neighbours 4 O at 1.98–2.45 Å
V ×4 at 0.8941 0.7501 0.6061; neighbours 6 O at 1.94–2.04 Å
V ×4 at 0.8990 0.2466 0.1106; neighbours 6 O at 2.05–2.16 Å
Cr ×4 at 0.7517 0.2560 0.2600; neighbours 6 O at 2.06–2.42 Å
P ×4 at 0.6459 0.6062 0.3184; neighbours 4 O at 1.50–1.55 Å
P ×2 at 0.0000 0.5585 0.0000; neighbours 4 O at 1.51–1.57 Å
P ×2 at 0.0000 0.4596 0.5000; neighbours 4 O at 1.51–1.56 Å
P ×4 at 0.6424 0.3843 0.8087; neighbours 4 O at 1.50–1.57 Å
O ×4 at 0.9553 0.1484 0.6813; neighbours 1 P at 1.52 Å, 1 Li at 1.95 Å, 1 V at 2.08 Å
O ×4 at 0.0632 0.4662 0.9382; neighbours 1 P at 1.51 Å, 1 Li at 1.98 Å, 1 V at 2.10 Å
O ×4 at 0.1424 0.1541 0.1436; neighbours 1 P at 1.50 Å, 1 V at 2.05 Å
O ×4 at 0.6640 0.4310 0.3339; neighbours 1 P at 1.55 Å, 1 V at 1.98 Å, 1 Cr at 2.28 Å
O ×4 at 0.7414 0.6782 0.5026; neighbours 1 P at 1.55 Å, 1 V at 2.01 Å, 1 Cr at 2.06 Å
O ×4 at 0.0487 0.5566 0.4150; neighbours 1 P at 1.51 Å, 1 V at 1.94 Å
O ×4 at 0.9118 0.6713 0.8499; neighbours 1 P at 1.57 Å, 1 V at 2.04 Å, 1 Li at 2.10 Å, 1 Cr at 2.17 Å
O ×4 at 0.9083 0.3523 0.3508; neighbours 1 P at 1.56 Å, 1 Li at 2.14 Å, 1 Cr at 2.15 Å, 1 V at 2.16 Å
O ×4 at 0.1409 0.8179 0.6427; neighbours 1 P at 1.50 Å, 1 V at 1.96 Å
O ×4 at 0.6706 0.5552 0.8289; neighbours 1 P at 1.54 Å, 1 Li at 2.01 Å, 1 V at 2.16 Å, 1 Cr at 2.42 Å
O ×4 at 0.7316 0.3069 0.9973; neighbours 1 P at 1.57 Å, 1 Cr at 2.11 Å, 1 V at 2.15 Å, 2 Li at 2.26–2.45 Å
O ×4 at 0.9637 0.8515 0.2037; neighbours 1 P at 1.52 Å, 1 V at 2.02 Å, 1 Li at 2.05 Å
Volume 226.0 Å³ per formula unit, formation energy -4774 kJ/mol